## Relaxed crystal structures (calculated, ±1.2 kcal/mol per atom)

Sr5Mg
Space group P-6m2 (No. 187), 6 atoms in the conventional cell
Cell: a = 4.220 Å, c = 19.351 Å
Sr ×2 at 0.6667 0.3333 0.3618; neighbours 3 Mg at 3.62 Å, 9 Sr at 4.22–4.27 Å
Sr ×2 at 0.3333 0.6667 0.1806; neighbours 12 Sr at 4.22–4.27 Å
Sr ×1 at 0.6667 0.3333 0.0000; neighbours 12 Sr at 4.22–4.26 Å
Mg ×1 at 0.3333 0.6667 0.5000; neighbours 6 Sr at 3.62 Å
Volume 298.5 Å³ per formula unit, formation energy 6 kcal/mol

Rb2SnO3
Space group Cmce (No. 64), 48 atoms in the conventional cell
Cell: a = 5.988 Å, b = 12.410 Å, c = 13.208 Å
Rb ×8 at 0.0000 0.0494 0.1381; neighbours 7 O at 2.81–3.69 Å
Rb ×8 at 0.0000 0.1223 0.5755; neighbours 7 O at 2.81–3.15 Å
Sn ×8 at 0.0000 0.2451 0.3378; neighbours 4 O at 1.92–1.99 Å
O ×8 at 0.7500 0.2934 0.2500; neighbours 2 Sn at 1.99 Å, 4 Rb at 2.94–3.69 Å
O ×8 at 0.0000 0.0916 0.3554; neighbours 1 Sn at 1.92 Å, 5 Rb at 2.81–3.04 Å
O ×8 at 0.0000 0.3398 0.4524; neighbours 1 Sn at 1.92 Å, 5 Rb at 2.81–3.15 Å
Volume 122.7 Å³ per formula unit, formation energy -248 kcal/mol

LiCoPO4
Space group P31c (No. 159), 42 atoms in the conventional cell
Cell: a = 7.327 Å, c = 9.367 Å
Li ×6 at 0.0484 0.2545 0.2527; neighbours 4 O at 1.90–1.99 Å
Co ×6 at 0.5886 0.0511 0.9776; neighbours 5 O at 1.98–2.24 Å
P ×2 at 0.6667 0.3333 0.6767; neighbours 4 O at 1.53–1.56 Å
P ×2 at 0.0000 0.0000 0.0009; neighbours 4 O at 1.53–1.54 Å
P ×2 at 0.3333 0.6667 0.7708; neighbours 4 O at 1.52–1.58 Å
O ×6 at 0.8856 0.3847 0.3201; neighbours 1 P at 1.52 Å, 1 Li at 1.97 Å, 1 Co at 2.02 Å
O ×6 at 0.8325 0.5519 0.6242; neighbours 1 P at 1.53 Å, 1 Li at 1.99 Å, 1 Co at 2.02 Å
O ×2 at 0.3333 0.6667 0.6019; neighbours 1 P at 1.58 Å, 3 Co at 2.19 Å
O ×2 at 0.6667 0.3333 0.8431; neighbours 1 P at 1.56 Å, 3 Co at 2.24 Å
O ×6 at 0.1216 0.2271 0.4430; neighbours 1 P at 1.54 Å, 1 Li at 1.90 Å, 1 Co at 1.98 Å
O ×2 at 0.0000 0.0000 0.1638; neighbours 1 P at 1.53 Å, 3 Li at 1.91 Å
Volume 72.6 Å³ per formula unit, formation energy -368 kcal/mol